Relaxed crystal structures (calculated, ±0.05 eV/atom)

### MgH7C3NO7
Space group P2_12_12_1 (No. 19), 76 atoms in the conventional cell
Cell: a = 7.646 Å, b = 7.766 Å, c = 12.716 Å
Mg ×4; neighbours 6 O at 2.05–2.12 Å
H ×4; neighbours 1 C at 1.09 Å
H ×4; neighbours 1 C at 1.10 Å
H ×4; neighbours 1 C at 1.10 Å
H ×4; neighbours 1 O at 0.99 Å
H ×4; neighbours 1 N at 1.03 Å
H ×4; neighbours 1 N at 1.04 Å
H ×4; neighbours 1 N at 1.04 Å
C ×4; neighbours 1 H at 1.09 Å, 2 O at 1.25 Å
C ×4; neighbours 1 H at 1.10 Å, 2 O at 1.25 Å
C ×4; neighbours 1 H at 1.10 Å, 2 O at 1.25–1.27 Å
N ×4; neighbours 3 H at 1.03 Å, 1 O at 1.41 Å
O ×4; neighbours 1 C at 1.26 Å, 1 Mg at 2.09 Å
O ×4; neighbours 1 C at 1.25 Å, 1 Mg at 2.12 Å
O ×4; neighbours 1 C at 1.25 Å, 1 Mg at 2.06 Å
O ×4; neighbours 1 C at 1.26 Å, 1 Mg at 2.05 Å
O ×4; neighbours 1 C at 1.25 Å, 1 Mg at 2.05 Å
O ×4; neighbours 1 C at 1.27 Å, 1 Mg at 2.05 Å
O ×4; neighbours 1 H at 0.99 Å, 1 N at 1.41 Å
Volume 188.8 Å³ per formula unit, formation energy -1.086 eV/atom

### MgH10C4N4O6
Space group C2/c (No. 15), 400 atoms in the conventional cell
Cell: a = 17.201 Å, b = 16.381 Å, c = 15.114 Å, β = 123.56 °
Mg ×8; neighbours 6 O at 2.04–2.10 Å
Mg ×8; neighbours 6 O at 2.05–2.11 Å
H ×8; neighbours 1 N at 1.01 Å
H ×8; neighbours 1 N at 1.01 Å
H ×8; neighbours 1 N at 1.01 Å
H ×8; neighbours 1 N at 1.01 Å
H ×8; neighbours 1 N at 1.01 Å
H ×8; neighbours 1 N at 1.01 Å
H ×8; neighbours 1 N at 1.01 Å
H ×8; neighbours 1 N at 1.01 Å
H ×8; neighbours 1 C at 1.10 Å
H ×8; neighbours 1 C at 1.09 Å
H ×8; neighbours 1 N at 1.01 Å
H ×8; neighbours 1 N at 1.01 Å
H ×8; neighbours 1 N at 1.01 Å
H ×8; neighbours 1 N at 1.01 Å
H ×8; neighbours 1 N at 1.01 Å
H ×8; neighbours 1 N at 1.02 Å
H ×8; neighbours 1 N at 1.01 Å
H ×8; neighbours 1 N at 1.01 Å
H ×8; neighbours 1 C at 1.10 Å
H ×8; neighbours 1 C at 1.10 Å
C ×8; neighbours 1 O at 1.26 Å, 2 N at 1.34 Å
C ×8; neighbours 1 O at 1.26 Å, 2 N at 1.34 Å
C ×8; neighbours 1 H at 1.10 Å, 2 O at 1.25 Å
C ×8; neighbours 1 H at 1.09 Å, 2 O at 1.26 Å
C ×8; neighbours 1 O at 1.26 Å, 2 N at 1.34 Å
C ×8; neighbours 1 O at 1.26 Å, 2 N at 1.34 Å
C ×8; neighbours 1 H at 1.10 Å, 2 O at 1.26 Å
C ×8; neighbours 1 H at 1.10 Å, 2 O at 1.25 Å
N ×8; neighbours 2 H at 1.01 Å, 1 C at 1.34 Å
N ×8; neighbours 2 H at 1.01 Å, 1 C at 1.34 Å
N ×8; neighbours 2 H at 1.01 Å, 1 C at 1.35 Å
N ×8; neighbours 2 H at 1.01 Å, 1 C at 1.34 Å
N ×8; neighbours 2 H at 1.01 Å, 1 C at 1.34 Å
N ×8; neighbours 2 H at 1.01 Å, 1 C at 1.34 Å
N ×8; neighbours 2 H at 1.01 Å, 1 C at 1.34 Å
N ×8; neighbours 2 H at 1.01 Å, 1 C at 1.34 Å
O ×8; neighbours 1 C at 1.26 Å, 1 Mg at 2.07 Å
O ×8; neighbours 1 C at 1.26 Å, 1 Mg at 2.08 Å
O ×8; neighbours 1 C at 1.25 Å, 1 Mg at 2.04 Å
O ×8; neighbours 1 C at 1.26 Å, 1 Mg at 2.10 Å
O ×8; neighbours 1 C at 1.26 Å, 1 Mg at 2.10 Å
O ×8; neighbours 1 C at 1.25 Å, 1 Mg at 2.05 Å
O ×8; neighbours 1 C at 1.26 Å, 1 Mg at 2.07 Å
O ×8; neighbours 1 C at 1.26 Å, 1 Mg at 2.07 Å
O ×8; neighbours 1 C at 1.26 Å, 1 Mg at 2.11 Å
O ×8; neighbours 1 C at 1.26 Å, 1 Mg at 2.07 Å
O ×8; neighbours 1 C at 1.26 Å, 1 Mg at 2.05 Å
O ×8; neighbours 1 C at 1.26 Å, 1 Mg at 2.08 Å
Volume 221.8 Å³ per formula unit, formation energy -0.888 eV/atom

### MgH8C4N2O6
Space group P2_1/c (No. 14), 84 atoms in the conventional cell
Cell: a = 8.537 Å, b = 8.306 Å, c = 12.213 Å, β = 90.18 °
Mg ×2; neighbours 6 O at 2.04–2.08 Å
Mg ×2; neighbours 6 O at 2.03–2.09 Å
H ×4; neighbours 1 N at 1.02 Å
H ×4; neighbours 1 N at 1.02 Å
H ×4; neighbours 1 N at 1.01 Å
H ×4; neighbours 1 N at 1.01 Å
H ×4; neighbours 1 C at 1.10 Å
H ×4; neighbours 1 C at 1.09 Å
H ×4; neighbours 1 C at 1.10 Å
H ×4; neighbours 1 C at 1.09 Å
C ×4; neighbours 1 H at 1.10 Å, 2 O at 1.26 Å
C ×4; neighbours 1 H at 1.10 Å, 2 O at 1.25 Å
C ×4; neighbours 1 H at 1.09 Å, 1 O at 1.24 Å, 1 N at 1.32 Å
C ×4; neighbours 1 H at 1.09 Å, 1 O at 1.25 Å, 1 N at 1.32 Å
N ×4; neighbours 2 H at 1.01 Å, 1 C at 1.32 Å
N ×4; neighbours 2 H at 1.01 Å, 1 C at 1.32 Å
O ×4; neighbours 1 C at 1.26 Å, 1 Mg at 2.08 Å
O ×4; neighbours 1 C at 1.26 Å, 1 Mg at 2.04 Å
O ×4; neighbours 1 C at 1.24 Å, 1 Mg at 2.08 Å
O ×4; neighbours 1 C at 1.25 Å, 1 Mg at 2.03 Å
O ×4; neighbours 1 C at 1.26 Å, 1 Mg at 2.08 Å
O ×4; neighbours 1 C at 1.25 Å, 1 Mg at 2.09 Å
Volume 216.5 Å³ per formula unit, formation energy -0.963 eV/atom

### MgZnPtH20C4N4O12
Space group P1 (No. 1), 43 atoms in the conventional cell
Cell: a = 7.388 Å, b = 7.767 Å, c = 8.630 Å, α = 115.81 °, β = 107.09 °, γ = 93.75 °
Mg ×1; neighbours 2 O at 2.10 Å, 2 N at 2.16 Å
Zn ×1; neighbours 6 O at 2.03–2.18 Å
H ×1; neighbours 1 N at 1.02 Å
H ×1; neighbours 1 N at 1.02 Å
H ×1; neighbours 1 N at 1.01 Å
H ×1; neighbours 1 N at 1.02 Å
H ×1; neighbours 1 N at 1.02 Å
H ×1; neighbours 1 N at 1.02 Å
H ×1; neighbours 1 N at 1.02 Å
H ×1; neighbours 1 N at 1.02 Å
H ×1; neighbours 1 N at 1.02 Å
H ×1; neighbours 1 N at 1.02 Å
H ×1; neighbours 1 N at 1.02 Å
H ×1; neighbours 1 N at 1.02 Å
H ×1; neighbours 1 O at 0.98 Å
H ×1; neighbours 1 O at 0.97 Å
H ×1; neighbours 1 O at 0.98 Å
H ×1; neighbours 1 O at 0.98 Å
H ×1; neighbours 1 O at 0.98 Å
H ×1; neighbours 1 O at 0.97 Å
H ×1; neighbours 1 O at 0.97 Å
H ×1; neighbours 1 O at 0.98 Å
Pt ×1; neighbours 2 N at 2.03 Å
C ×1; neighbours 2 O at 1.24–1.27 Å, 1 C at 1.56 Å
C ×1; neighbours 2 O at 1.23–1.28 Å, 1 C at 1.56 Å
C ×1; neighbours 2 O at 1.25 Å, 1 C at 1.56 Å
C ×1; neighbours 2 O at 1.25 Å, 1 C at 1.56 Å
N ×1; neighbours 3 H at 1.02 Å, 1 Pt at 2.03 Å
N ×1; neighbours 3 H at 1.02 Å, 1 Pt at 2.04 Å
N ×1; neighbours 3 H at 1.01 Å, 1 Mg at 2.17 Å
N ×1; neighbours 3 H at 1.02 Å, 1 Mg at 2.16 Å
O ×1; neighbours 1 C at 1.27 Å, 1 Zn at 2.03 Å
O ×1; neighbours 1 C at 1.28 Å, 1 Zn at 2.05 Å
O ×1; neighbours 1 C at 1.25 Å, 1 Zn at 2.10 Å
O ×1; neighbours 1 C at 1.25 Å, 1 Zn at 2.08 Å
O ×1; neighbours 1 C at 1.24 Å
O ×1; neighbours 1 C at 1.23 Å
O ×1; neighbours 1 C at 1.25 Å, 1 Mg at 2.11 Å
O ×1; neighbours 1 C at 1.25 Å, 1 Mg at 2.10 Å
O ×1; neighbours 2 H at 0.98 Å, 1 Zn at 2.12 Å
O ×1; neighbours 2 H at 0.97 Å, 1 Zn at 2.18 Å
O ×1; neighbours 2 H at 0.97 Å
O ×1; neighbours 2 H at 0.97 Å
Volume 415.3 Å³ per formula unit, formation energy -0.911 eV/atom

### MgZnPtH20C4N4O12
Space group Immm (No. 71), 86 atoms in the conventional cell
Cell: a = 7.409 Å, b = 8.622 Å, c = 14.896 Å
Mg ×2
Zn ×2; neighbours 6 O at 2.05–2.30 Å
H ×16; neighbours 1 N at 1.02 Å
H ×8; neighbours 1 N at 1.02 Å
H ×8; neighbours 1 O at 0.97 Å
H ×8; neighbours 1 O at 0.98 Å
Pt ×2; neighbours 4 N at 2.05 Å
C ×8; neighbours 2 O at 1.24–1.26 Å, 1 C at 1.57 Å
N ×8; neighbours 3 H at 1.02 Å, 1 Pt at 2.05 Å
O ×8; neighbours 1 C at 1.26 Å, 1 Zn at 2.05 Å
O ×8; neighbours 1 C at 1.24 Å
O ×4; neighbours 2 H at 0.97 Å, 1 Zn at 2.30 Å
O ×4; neighbours 2 H at 0.98 Å
Volume 475.8 Å³ per formula unit, formation energy -0.807 eV/atom

### MgH18C4N8SO9
Space group P2_1/c (No. 14), 164 atoms in the conventional cell
Cell: a = 9.202 Å, b = 14.430 Å, c = 14.031 Å, β = 127.61 °
Mg ×4; neighbours 6 O at 2.05–2.09 Å
H ×4; neighbours 1 O at 0.97 Å
H ×4; neighbours 1 O at 0.97 Å
H ×4; neighbours 1 N at 1.01 Å
H ×4; neighbours 1 N at 1.02 Å
H ×4; neighbours 1 N at 1.01 Å
H ×4; neighbours 1 N at 1.01 Å
H ×4; neighbours 1 N at 1.01 Å
H ×4; neighbours 1 N at 1.01 Å
H ×4; neighbours 1 N at 1.01 Å
H ×4; neighbours 1 N at 1.00 Å
H ×4; neighbours 1 N at 1.01 Å
H ×4; neighbours 1 N at 1.01 Å
H ×4; neighbours 1 N at 1.01 Å
H ×4; neighbours 1 N at 1.01 Å
H ×4; neighbours 1 N at 1.01 Å
H ×4; neighbours 1 N at 1.01 Å
H ×4; neighbours 1 N at 1.01 Å
H ×4; neighbours 1 N at 1.01 Å
C ×4; neighbours 1 O at 1.26 Å, 2 N at 1.33–1.36 Å
C ×4; neighbours 1 O at 1.26 Å, 2 N at 1.34 Å
C ×4; neighbours 1 O at 1.26 Å, 2 N at 1.34 Å
C ×4; neighbours 1 O at 1.26 Å, 2 N at 1.34 Å
S ×4; neighbours 4 O at 1.46–1.49 Å
N ×4; neighbours 2 H at 1.01 Å, 1 C at 1.36 Å
N ×4; neighbours 2 H at 1.01 Å, 1 C at 1.33 Å
N ×4; neighbours 2 H at 1.01 Å, 1 C at 1.34 Å
N ×4; neighbours 2 H at 1.00 Å, 1 C at 1.34 Å
N ×4; neighbours 2 H at 1.01 Å, 1 C at 1.34 Å
N ×4; neighbours 2 H at 1.01 Å, 1 C at 1.34 Å
N ×4; neighbours 2 H at 1.01 Å, 1 C at 1.35 Å
N ×4; neighbours 2 H at 1.01 Å, 1 C at 1.34 Å
O ×4; neighbours 1 S at 1.46 Å
O ×4; neighbours 1 S at 1.49 Å, 1 Mg at 2.09 Å
O ×4; neighbours 1 S at 1.48 Å
O ×4; neighbours 1 S at 1.47 Å
O ×4; neighbours 2 H at 0.97 Å, 1 Mg at 2.09 Å
O ×4; neighbours 1 C at 1.26 Å, 1 Mg at 2.05 Å
O ×4; neighbours 1 C at 1.26 Å, 1 Mg at 2.07 Å
O ×4; neighbours 1 C at 1.26 Å, 1 Mg at 2.05 Å
O ×4; neighbours 1 C at 1.26 Å, 1 Mg at 2.07 Å
Volume 369.0 Å³ per formula unit, formation energy -0.827 eV/atom

### MgH8C6N2S2O8
Space group P-1 (No. 2), 27 atoms in the conventional cell
Cell: a = 4.979 Å, b = 7.413 Å, c = 7.681 Å, α = 85.12 °, β = 86.34 °, γ = 73.28 °
Mg ×1; neighbours 6 O at 2.02–2.14 Å
H ×2; neighbours 1 O at 0.98 Å
H ×2; neighbours 1 O at 0.98 Å
H ×2; neighbours 1 O at 0.98 Å
H ×2; neighbours 1 O at 0.98 Å
C ×2; neighbours 1 N at 1.36 Å, 1 C at 1.39 Å, 1 S at 1.71 Å
C ×2; neighbours 2 O at 1.24–1.26 Å, 1 C at 1.50 Å
C ×2; neighbours 1 N at 1.31 Å, 1 C at 1.50 Å, 1 S at 1.73 Å
S ×2; neighbours 2 C at 1.71–1.73 Å
N ×2; neighbours 2 C at 1.31–1.36 Å
O ×2; neighbours 2 H at 0.98 Å, 1 Mg at 2.02 Å
O ×2; neighbours 2 H at 0.98 Å, 1 Mg at 2.04 Å
O ×2; neighbours 1 C at 1.24 Å
O ×2; neighbours 1 C at 1.26 Å, 1 Mg at 2.14 Å
Volume 270.3 Å³ per formula unit, formation energy -0.895 eV/atom

### NaMgH2C3O7
Space group P2_1/c (No. 14), 56 atoms in the conventional cell
Cell: a = 5.831 Å, b = 15.588 Å, c = 6.926 Å, β = 100.81 °
Na ×4; neighbours 7 O at 2.29–2.81 Å
Mg ×4; neighbours 6 O at 2.04–2.13 Å
H ×4; neighbours 1 O at 0.98 Å
H ×4; neighbours 1 O at 0.98 Å
C ×4; neighbours 2 O at 1.25 Å, 1 C at 1.54 Å
C ×4; neighbours 2 O at 1.25 Å, 1 C at 1.55 Å
C ×4; neighbours 2 O at 1.24–1.26 Å, 1 C at 1.55 Å
O ×4; neighbours 1 C at 1.25 Å, 1 Mg at 2.05 Å, 1 Na at 2.67 Å
O ×4; neighbours 1 C at 1.25 Å, 1 Mg at 2.07 Å, 1 Na at 2.33 Å
O ×4; neighbours 1 C at 1.25 Å, 1 Mg at 2.07 Å, 2 Na at 2.53–2.81 Å
O ×4; neighbours 1 C at 1.25 Å, 1 Mg at 2.13 Å
O ×4; neighbours 1 C at 1.26 Å, 1 Mg at 2.04 Å, 1 Na at 2.32 Å
O ×4; neighbours 1 C at 1.24 Å, 1 Na at 2.29 Å
O ×4; neighbours 2 H at 0.98 Å, 1 Mg at 2.06 Å, 1 Na at 2.44 Å
Volume 154.6 Å³ per formula unit, formation energy -1.686 eV/atom